# Median bond lengths in relaxed crystals (computed)

bond,neighbours,"average length, median (Å)","average length, middle 80% (Å)",crystals,example
Pm(III)–S,6,2.79,2.76–2.80,4,MgPm2S4

# Mixtures of solids and their lowest-energy products at 0 K

Pm2Se3 + USe3 → 2 PmSe2 + USe2   -2 ± 6 kcal/mol
AgBr + SnBr4: no products of lower energy found
Rb2Se + EuSe: no products of lower energy found
Na2Se + USe3: no products of lower energy found